## Polymorphs of MnCoSn (computed, ±0.5 kcal/mol)

a) P6_3/mmc, 45.2 Å³ per formula unit, relative energy 0.0 kcal/mol; a = 4.361 Å, c = 5.488 Å
   Mn (0.000, 0.000, 0.000): 2 Mn at 2.74 Å, 6 Co at 2.87 Å, 6 Sn at 2.87 Å
   Co (0.333, 0.667, 0.750): 5 Sn at 2.52–2.74 Å, 6 Mn at 2.87 Å
   Sn (0.333, 0.667, 0.250): 5 Co at 2.52–2.74 Å, 6 Mn at 2.87 Å

b) P6_3/mmc, 46.4 Å³ per formula unit, relative energy 16.7 kcal/mol; a = 4.465 Å, c = 5.373 Å
   Mn (0.667, 0.333, 0.250): 5 Sn at 2.58–2.69 Å, 6 Co at 2.91 Å, 6 Mn at 3.72 Å
   Co (0.000, 0.000, 0.500): 2 Co at 2.69 Å, 6 Mn at 2.91 Å, 6 Sn at 2.91 Å
   Sn (0.667, 0.333, 0.750): 5 Mn at 2.58–2.69 Å, 6 Co at 2.91 Å

## Polymorphs of Li3Co4SnO8 (±10 kJ/mol)

A) C2/c, 148.9 Å³ per formula unit, relative energy 1.1 kJ/mol
   Li: 6 O at 1.99–2.44 Å
   Co: 6 O at 1.95–2.15 Å
   Sn: 6 O at 2.04–2.07 Å
   O: 2 to 4 Co at 1.95–2.15 Å, 2 to 3 Li at 1.99–2.44 Å, 0 to 1 Sn at 2.04–2.07 Å
B) P-1, 148.3 Å³ per formula unit, relative energy 15.9 kJ/mol
   Li: 6 O at 2.05–2.36 Å
   Co: 6 O at 1.95–2.16 Å
   Sn: 6 O at 2.04–2.06 Å
   O: 2 to 4 Co at 1.95–2.16 Å, 0 to 1 Sn at 2.04–2.06 Å, 2 to 3 Li at 2.05–2.36 Å
C) P2/c, 148.3 Å³ per formula unit, relative energy 0.0 kJ/mol
   Li: 6 O at 2.01–2.29 Å
   Co: 6 O at 1.94–2.14 Å
   Sn: 6 O at 2.04–2.07 Å
   O: 2 to 4 Co at 1.94–2.14 Å, 0 to 1 Sn at 2.04–2.07 Å, 2 to 3 Li at 2.01–2.29 Å

## X6Co2Sn (Immm), X = Nd, Dy, Ho and Er (±0.05 eV per atom)

compound  a (Å)  b (Å)  c (Å)   volume per formula unit (Å³)  X–Co distance (Å)  formation energy from the elements (eV per formula unit)
Nd6Co2Sn  9.466  9.855  10.254  239.1                         2.78               -2.72
Dy6Co2Sn  9.242  9.504  9.993   219.4                         2.71               -3.28
Ho6Co2Sn  9.227  9.459  9.939   216.9                         2.69               -3.34
Er6Co2Sn  9.207  9.417  9.899   214.5                         2.68               -3.37

## Polymorphs of Co2SnO4 (±5 kJ/mol)

A) P1, 80.3 Å³ per formula unit, relative energy 12.9 kJ/mol; a = 6.100 Å, b = 6.123 Å, c = 24.816 Å, α = 96.0 °, β = 91.0 °, γ = 119.1 °
   Co: 4 to 6 O at 1.94–2.20 Å
   Sn: 4 to 6 O at 1.94–2.15 Å
   O: 1 to 4 Co at 1.94–2.20 Å, 0 to 3 Sn at 1.94–2.15 Å

B) Imma, 80.4 Å³ per formula unit, relative energy 0.0 kJ/mol; a = 5.979 Å, b = 6.194 Å, c = 8.678 Å
   Co: 4 to 6 O at 1.99–2.16 Å
   Sn: 6 O at 2.03–2.08 Å
   O: 2 to 3 Co at 1.99–2.16 Å, 1 to 2 Sn at 2.03–2.08 Å

## L6Co2Sn (Immm), L = Sm, Tb, Tm and Lu (±0.05 eV/atom)

| compound | a (Å) | b (Å) | c (Å) | volume per formula unit (Å³) | L–Co distance (Å) | formation energy from the elements (eV/atom) |
| --- | --- | --- | --- | --- | --- | --- |
| Sm6Co2Sn | 9.373 | 9.708 | 10.182 | 231.6 | 2.77 | −0.323 |
| Tb6Co2Sn | 9.307 | 9.580 | 10.035 | 223.7 | 2.72 | −0.349 |
| Tm6Co2Sn | 9.184 | 9.383 | 9.860 | 212.4 | 2.68 | −0.376 |
| Lu6Co2Sn | 9.174 | 9.298 | 9.777 | 208.5 | 2.66 | −0.382 |

## Polymorphs of MgCo5SnO12 (±3 kcal/mol)

A) P1, 193.1 Å³ per formula unit, relative energy 16.7 kcal/mol
   Mg: 6 O at 2.09–2.15 Å
   Co: 6 O at 1.86–1.96 Å
   Sn: 6 O at 1.98–2.13 Å
   O: 2 to 3 Co at 1.86–1.96 Å, 0 to 1 Mg at 2.09–2.15 Å, 0 to 1 Sn at 1.98–2.13 Å

B) P1, 195.6 Å³ per formula unit, relative energy 13.7 kcal/mol
   Mg: 6 O at 2.11 Å
   Co: 6 O at 1.84–1.98 Å
   Sn: 6 O at 2.03–2.05 Å
   O: 2 to 3 Co at 1.84–1.98 Å, 0 to 1 Sn at 2.03–2.05 Å, 0 to 1 Mg at 2.11 Å

C) P31m, 189.1 Å³ per formula unit, relative energy 0.0 kcal/mol
   Mg: 6 O at 2.04–2.16 Å
   Co: 6 O at 1.82–1.95 Å
   Sn: 4 O at 1.95–2.00 Å
   O: 2 to 3 Co at 1.82–1.95 Å, 0 to 1 Sn at 1.95–2.00 Å, 0 to 1 Mg at 2.04–2.16 Å

## Crystal structures (±1.2 kcal/mol per atom)

Li4Cr3Fe2Sn3O16
Space group P1 (No. 1), 28 atoms in the conventional cell
Cell: a = 5.967 Å, b = 5.971 Å, c = 9.485 Å, α = 89.49 °, β = 89.86 °, γ = 60.11 °
Li ×1 at 0.3327 0.3208 0.1107
Li ×1 at 0.0167 0.0196 0.0086
Li ×1 at 0.0141 0.0060 0.5003
Li ×1 at 0.6634 0.6663 0.6026
Cr ×1 at 0.1689 0.1713 0.7836
Cr ×1 at 0.3412 0.8260 0.2850
Cr ×1 at 0.8288 0.3362 0.2883
Fe ×1 at 0.3217 0.3377 0.5050
Fe ×1 at 0.6614 0.6598 0.0110
Sn ×1 at 0.1677 0.6626 0.7870
Sn ×1 at 0.6607 0.1689 0.7858
Sn ×1 at 0.8314 0.8273 0.2854
O ×1 at 0.1652 0.6765 0.4041
O ×1 at 0.4802 0.4851 0.6557
O ×1 at 0.3285 0.3274 0.9015
O ×1 at 0.0032 0.0065 0.6838
O ×1 at 0.0029 0.0056 0.1904
O ×1 at 0.6758 0.1749 0.3991
O ×1 at 0.0340 0.4784 0.6592
O ×1 at 0.4734 0.0392 0.6570
O ×1 at 0.8395 0.8386 0.9087
O ×1 at 0.1516 0.1765 0.3909
O ×1 at 0.5142 0.9552 0.1579
O ×1 at 0.9611 0.5014 0.1625
O ×1 at 0.6637 0.6571 0.3967
O ×1 at 0.3284 0.8393 0.9017
O ×1 at 0.5301 0.5068 0.1692
O ×1 at 0.8392 0.3292 0.9004
Volume 293.0 Å³ per formula unit, formation energy -1327 kcal/mol

PtSi7N10
Space group Pc (No. 7), 36 atoms in the conventional cell
Cell: a = 6.675 Å, b = 6.878 Å, c = 9.663 Å, β = 103.92 °
Si ×2 at 0.5444 0.4841 0.8233
Si ×2 at 0.3550 0.5222 0.0216
Si ×2 at 0.1118 0.9063 0.0737
Si ×2 at 0.6518 0.8648 0.9851
Si ×2 at 0.8443 0.1181 0.8094
Si ×2 at 0.2949 0.1216 0.8795
Si ×2 at 0.4831 0.8662 0.6836
Pt ×2 at 0.9979 0.3957 0.7015
N ×2 at 0.7514 0.3456 0.8175
N ×2 at 0.5480 0.6419 0.9645
N ×2 at 0.3219 0.3718 0.8681
N ×2 at 0.1656 0.6661 0.0520
N ×2 at 0.2848 0.0009 0.7226
N ×2 at 0.4523 0.6194 0.6698
N ×2 at 0.8731 0.8799 0.1244
N ×2 at 0.0739 0.0680 0.9336
N ×2 at 0.6952 0.9190 0.8201
N ×2 at 0.4928 0.0435 0.0188
Volume 215.3 Å³ per formula unit, formation energy -343 kcal/mol

CsHSO4
Space group P2_1/c (No. 14), 28 atoms in the conventional cell
Cell: a = 8.088 Å, b = 5.708 Å, c = 10.956 Å, β = 118.74 °
Cs ×4 at 0.2845 0.7579 0.6547
H ×4 at 0.0359 0.0092 0.7860
S ×4 at 0.2473 0.2671 0.9003
O ×4 at 0.3073 0.2532 0.7957
O ×4 at 0.3948 0.2625 0.0426
O ×4 at 0.1149 0.4621 0.8726
O ×4 at 0.1306 0.0374 0.8858
Volume 110.9 Å³ per formula unit, formation energy -286 kcal/mol

Rb3LiErV2O8
Space group Cm (No. 8), 30 atoms in the conventional cell
Cell: a = 10.237 Å, b = 6.050 Å, c = 8.336 Å, β = 93.77 °
Rb ×2 at 0.1576 0.5000 0.2470
Rb ×2 at 0.8330 0.5000 0.7509
Rb ×2 at 0.4677 0.5000 0.0199
Li ×2 at 0.9938 0.5000 0.4985
Er ×2 at 0.4996 0.5000 0.4894
V ×2 at 0.1882 0.5000 0.7261
V ×2 at 0.8124 0.5000 0.2604
O ×2 at 0.1773 0.5000 0.9244
O ×2 at 0.8598 0.5000 0.0699
O ×4 at 0.1061 0.2753 0.6369
O ×4 at 0.9013 0.7231 0.3758
O ×2 at 0.3517 0.5000 0.6906
O ×2 at 0.6439 0.5000 0.2976
Volume 257.6 Å³ per formula unit, formation energy -889 kcal/mol

KAl11O17
Space group Cm (No. 8), 116 atoms in the conventional cell
Cell: a = 9.658 Å, b = 5.575 Å, c = 22.949 Å, β = 98.10 °
K ×2 at 0.5847 0.5000 0.2558
K ×2 at 0.5879 0.0000 0.7558
Al ×2 at 0.0026 0.0000 0.0001
Al ×4 at 0.4517 0.2526 0.6057
Al ×2 at 0.5005 0.0000 0.5002
Al ×4 at 0.4535 0.2475 0.1056
Al ×2 at 0.2062 0.0000 0.1057
Al ×2 at 0.8275 0.5000 0.9751
Al ×2 at 0.7772 0.5000 0.8248
Al ×2 at 0.7259 0.5000 0.6749
Al ×2 at 0.7043 0.0000 0.6056
Al ×2 at 0.6757 0.5000 0.5254
Al ×2 at 0.3255 0.5000 0.4752
Al ×2 at 0.2980 0.0000 0.3947
Al ×4 at 0.5489 0.2509 0.3948
Al ×2 at 0.2754 0.5000 0.3248
Al ×2 at 0.2273 0.5000 0.1748
Al ×2 at 0.1776 0.5000 0.0253
Al ×4 at 0.5510 0.2491 0.8947
Al ×2 at 0.8001 0.0000 0.8947
O ×4 at 0.4055 0.2353 0.4506
O ×2 at 0.4536 0.0000 0.3598
O ×4 at 0.3009 0.2487 0.1434
O ×2 at 0.3540 0.0000 0.0545
O ×2 at 0.6429 0.5000 0.9505
O ×4 at 0.9076 0.7646 0.9505
O ×4 at 0.7032 0.2467 0.8558
O ×2 at 0.4565 0.0000 0.8557
O ×2 at 0.4557 0.5000 0.8597
O ×2 at 0.7513 0.5000 0.7499
O ×2 at 0.5477 0.5000 0.6435
O ×4 at 0.7991 0.7515 0.6434
O ×4 at 0.5952 0.2347 0.5492
O ×2 at 0.3605 0.0000 0.5492
O ×2 at 0.3521 0.5000 0.5545
O ×2 at 0.6490 0.5000 0.4454
O ×2 at 0.6409 0.0000 0.4506
O ×4 at 0.2011 0.7533 0.3558
O ×2 at 0.4545 0.5000 0.3559
O ×2 at 0.2515 0.5000 0.2499
O ×2 at 0.5494 0.5000 0.1404
O ×2 at 0.5493 0.0000 0.1433
O ×4 at 0.0972 0.7653 0.0492
O ×2 at 0.3625 0.5000 0.0492
O ×2 at 0.6509 0.0000 0.9454
O ×2 at 0.5476 0.0000 0.6404
Volume 305.8 Å³ per formula unit, formation energy -2283 kcal/mol

TlSr3Fe2O8
Space group Pmm2 (No. 25), 14 atoms in the conventional cell
Cell: a = 3.773 Å, b = 12.612 Å, c = 3.789 Å
Sr ×2 at 0.0000 0.8032 0.4995
Sr ×1 at 0.0000 0.5000 0.4967
Tl ×1 at 0.5000 0.0000 0.0676
Fe ×2 at 0.5000 0.6526 0.9970
O ×2 at 0.0000 0.6614 0.9980
O ×2 at 0.5000 0.6613 0.4966
O ×1 at 0.5000 0.5000 0.9962
O ×2 at 0.5000 0.8369 0.9811
O ×1 at 0.0000 0.0000 0.4207
Volume 180.3 Å³ per formula unit, formation energy -715 kcal/mol

## Polymorphs of Li2Cr3SnO8 (±9 kJ/mol)

A) Cm, 143.1 Å³ per formula unit, relative energy 97.4 kJ/mol; a = 10.085 Å, b = 5.884 Å, c = 5.863 Å, β = 124.6 °
   Li: 4 to 6 O at 1.89–2.15 Å
   Cr: 6 O at 1.78–2.07 Å
   Sn: 4 O at 1.93–2.00 Å
   O: 2 to 3 Cr at 1.78–2.07 Å, 0 to 2 Li at 1.89–2.15 Å, 0 to 1 Sn at 1.93–2.00 Å
B) P-1, 145.9 Å³ per formula unit, relative energy 39.4 kJ/mol; a = 5.777 Å, b = 5.822 Å, c = 5.985 Å, α = 61.0 °, β = 61.5 °, γ = 60.9 °
   Li: 4 O at 1.91–2.13 Å
   Cr: 6 O at 1.89–2.00 Å
   Sn: 6 O at 2.04–2.07 Å
   O: 2 to 3 Cr at 1.89–2.00 Å, 1 Li at 1.91–2.13 Å, 0 to 1 Sn at 2.04–2.07 Å
C) P1, 139.6 Å³ per formula unit, relative energy 0.0 kJ/mol; a = 5.789 Å, b = 5.807 Å, c = 9.551 Å, α = 90.4 °, β = 90.3 °, γ = 119.6 °
   Li: 4 O at 1.79–2.02 Å
   Cr: 6 O at 1.85–2.03 Å
   Sn: 6 O at 2.01–2.17 Å
   O: 1 Li at 1.79–2.02 Å, 2 to 3 Cr at 1.85–2.03 Å, 0 to 1 Sn at 2.01–2.17 Å
D) P4_32_12, 145.5 Å³ per formula unit, relative energy 27.3 kJ/mol; a = 8.306 Å, c = 8.434 Å
   Li: 4 O at 1.98–2.00 Å
   Cr: 6 O at 1.84–2.00 Å
   Sn: 6 O at 2.06 Å
   O: 2 to 3 Cr at 1.84–2.00 Å, 1 Li at 1.98–2.00 Å, 0 to 1 Sn at 2.06 Å